# Crystal structure (calculated, ±0.05 eV per atom)

La2NiCu3
Space group Pmm2 (No. 25), 6 atoms in the conventional cell
Cell: a = 3.821 Å, b = 4.297 Å, c = 7.408 Å
La ×1 at 0.5000 0.5000 0.0106
La ×1 at 0.5000 0.0000 0.4917
Cu ×1 at 0.0000 0.0000 0.8334
Cu ×1 at 0.0000 0.0000 0.1680
Cu ×1 at 0.0000 0.5000 0.6650
Ni ×1 at 0.0000 0.5000 0.3314
Volume 121.6 Å³ per formula unit, formation energy -1.25 eV per formula unit


# Crystal structures (±0.05 eV/atom)

Sr5CuNi4La5O20
Space group P1 (No. 1), 35 atoms in the conventional cell
Cell: a = 6.720 Å, b = 8.542 Å, c = 8.546 Å, α = 90.03 °, β = 97.36 °, γ = 112.56 °
Sr ×1 at 0.7194 0.6168 0.8720; neighbours 9 O at 2.46–2.79 Å
Sr ×1 at 0.7183 0.0147 0.6715; neighbours 9 O at 2.47–2.79 Å
Sr ×1 at 0.7204 0.4169 0.4721; neighbours 9 O at 2.46–2.81 Å
Sr ×1 at 0.7190 0.8139 0.2713; neighbours 9 O at 2.46–2.77 Å
Sr ×1 at 0.2873 0.3858 0.1285; neighbours 9 O at 2.44–2.81 Å
La ×1 at 0.2737 0.7822 0.9282; neighbours 9 O at 2.34–2.74 Å
La ×1 at 0.2748 0.1840 0.7294; neighbours 9 O at 2.41–2.73 Å
La ×1 at 0.2757 0.5815 0.5269; neighbours 9 O at 2.41–2.73 Å
La ×1 at 0.2754 0.9843 0.3262; neighbours 9 O at 2.42–2.72 Å
La ×1 at 0.7320 0.2189 0.0733; neighbours 9 O at 2.38–2.67 Å
Cu ×1 at 0.9939 0.9983 0.9992; neighbours 6 O at 1.95–2.15 Å
Ni ×1 at 0.9959 0.3992 0.7993; neighbours 6 O at 1.88–2.02 Å
Ni ×1 at 0.9926 0.7979 0.5985; neighbours 6 O at 1.88–2.00 Å
Ni ×1 at 0.9963 0.1985 0.4006; neighbours 6 O at 1.88–2.02 Å
Ni ×1 at 0.9996 0.5995 0.2002; neighbours 6 O at 1.88–1.97 Å
O ×1 at 0.0048 0.2054 0.8981; neighbours 1 Ni at 1.88 Å, 1 Cu at 1.95 Å, 2 La at 2.52–2.55 Å, 2 Sr at 2.58–2.60 Å
O ×1 at 0.0080 0.5029 0.0024; neighbours 2 Ni at 1.90–1.93 Å, 2 La at 2.51–2.55 Å, 2 Sr at 2.57–2.62 Å
O ×1 at 0.3196 0.4978 0.8226; neighbours 1 Ni at 1.99 Å, 2 Sr at 2.46–2.79 Å, 3 La at 2.64–2.73 Å
O ×1 at 0.0064 0.6014 0.6993; neighbours 2 Ni at 1.91 Å, 2 La at 2.53 Å, 2 Sr at 2.58–2.62 Å
O ×1 at 0.6547 0.9041 0.9675; neighbours 1 Cu at 2.09 Å, 2 La at 2.34–2.67 Å, 3 Sr at 2.73–2.79 Å
O ×1 at 0.0057 0.9005 0.7962; neighbours 1 Ni at 1.88 Å, 1 Cu at 1.95 Å, 2 La at 2.52 Å, 2 Sr at 2.59 Å
O ×1 at 0.3172 0.8966 0.6297; neighbours 1 Ni at 1.99 Å, 1 Sr at 2.47 Å, 4 La at 2.71–2.74 Å
O ×1 at 0.0055 0.0008 0.5010; neighbours 2 Ni at 1.90 Å, 2 La at 2.54 Å, 2 Sr at 2.60 Å
O ×1 at 0.6673 0.2983 0.7765; neighbours 1 Ni at 2.02 Å, 2 La at 2.41–2.65 Å, 3 Sr at 2.72–2.81 Å
O ×1 at 0.0023 0.2998 0.5990; neighbours 2 Ni at 1.89–1.92 Å, 2 La at 2.54 Å, 2 Sr at 2.59 Å
O ×1 at 0.3197 0.2927 0.4429; neighbours 1 Ni at 1.99 Å, 2 Sr at 2.46–2.81 Å, 3 La at 2.63–2.71 Å
O ×1 at 0.0095 0.4040 0.3013; neighbours 2 Ni at 1.90–1.93 Å, 2 La at 2.50–2.56 Å, 2 Sr at 2.57–2.61 Å
O ×1 at 0.6674 0.7002 0.5652; neighbours 1 Ni at 2.00 Å, 1 La at 2.41 Å, 4 Sr at 2.71–2.73 Å
O ×1 at 0.0093 0.7029 0.4003; neighbours 2 Ni at 1.91 Å, 2 La at 2.52 Å, 2 Sr at 2.60 Å
O ×1 at 0.3198 0.7037 0.2349; neighbours 1 Ni at 1.97 Å, 2 Sr at 2.46–2.78 Å, 3 La at 2.65–2.71 Å
O ×1 at 0.0054 0.7978 0.1031; neighbours 1 Ni at 1.88 Å, 1 Cu at 1.95 Å, 2 La at 2.52 Å, 2 Sr at 2.59 Å
O ×1 at 0.6684 0.1038 0.3591; neighbours 1 Ni at 2.02 Å, 2 La at 2.42–2.66 Å, 3 Sr at 2.72–2.79 Å
O ×1 at 0.0058 0.1031 0.2053; neighbours 1 Ni at 1.88 Å, 1 Cu at 1.95 Å, 2 La at 2.51–2.55 Å, 2 Sr at 2.58–2.60 Å
O ×1 at 0.3442 0.0956 0.0325; neighbours 1 Cu at 2.15 Å, 4 La at 2.38–2.73 Å, 1 Sr at 2.79 Å
O ×1 at 0.6846 0.4962 0.1661; neighbours 1 Ni at 1.94 Å, 4 Sr at 2.44–2.77 Å, 1 La at 2.64 Å
Volume 448.6 Å³ per formula unit, formation energy -2.655 eV/atom

LaNiCuSi2
Space group I-4m2 (No. 119), 10 atoms in the conventional cell
Cell: a = 4.124 Å, c = 9.746 Å
La ×2 at 0.0000 0.0000 0.0000; neighbours 10 Si at 3.17–3.64 Å, 4 Ni at 3.19 Å, 4 Cu at 3.19 Å, 4 La at 4.12 Å
Cu ×2 at 0.0000 0.5000 0.7500; neighbours 4 Si at 2.39 Å, 4 Ni at 2.92 Å, 4 La at 3.19 Å
Si ×4 at 0.0000 0.0000 0.6267; neighbours 2 Ni at 2.39 Å, 2 Cu at 2.39 Å, 1 Si at 2.47 Å, 5 La at 3.17–3.64 Å
Ni ×2 at 0.5000 0.0000 0.7500; neighbours 4 Si at 2.39 Å, 4 Cu at 2.92 Å, 4 La at 3.19 Å
Volume 82.9 Å³ per formula unit, formation energy -0.684 eV/atom

Cu9La20O40
Space group P-1 (No. 2), 69 atoms in the conventional cell
Cell: a = 8.862 Å, b = 10.297 Å, c = 11.587 Å, α = 99.62 °, β = 110.21 °, γ = 104.03 °
La ×2 at 0.2776 0.7872 0.7145; neighbours 9 O at 2.33–2.90 Å
La ×2 at 0.0805 0.3875 0.9123; neighbours 9 O at 2.33–2.91 Å
La ×2 at 0.1203 0.0138 0.8878; neighbours 9 O at 2.34–2.95 Å
La ×2 at 0.3233 0.4163 0.6783; neighbours 9 O at 2.39–2.90 Å
La ×2 at 0.7039 0.7013 0.7701; neighbours 9 O at 2.40–3.08 Å
La ×2 at 0.5130 0.3110 0.9816; neighbours 9 O at 2.33–2.89 Å
La ×2 at 0.1232 0.5097 0.3855; neighbours 9 O at 2.37–2.79 Å
La ×2 at 0.9100 0.1099 0.5798; neighbours 9 O at 2.33–2.93 Å
La ×2 at 0.3165 0.9127 0.1839; neighbours 9 O at 2.33–2.87 Å
La ×2 at 0.4832 0.1995 0.5134; neighbours 9 O at 2.39–2.91 Å
Cu ×2 at 0.2992 0.1009 0.7003; neighbours 6 O at 1.88–2.42 Å
Cu ×2 at 0.0992 0.7008 0.9010; neighbours 6 O at 1.88–2.42 Å
Cu ×2 at 0.8995 0.8011 0.6005; neighbours 6 O at 1.84–2.42 Å
Cu ×2 at 0.2999 0.5999 0.1996; neighbours 6 O at 1.84–2.41 Å
Cu ×1 at 0.5000 0.0000 0.0000; neighbours 6 O at 1.88–2.42 Å
O ×2 at 0.0939 0.9550 0.6536; neighbours 2 Cu at 1.86–1.89 Å, 4 La at 2.59–2.67 Å
O ×2 at 0.9948 0.7554 0.7539; neighbours 2 Cu at 1.88 Å, 4 La at 2.58–2.67 Å
O ×2 at 0.1933 0.5478 0.7805; neighbours 5 La at 2.39–2.89 Å, 1 Cu at 2.42 Å
O ×2 at 0.9849 0.1452 0.9753; neighbours 5 La at 2.34–3.08 Å, 1 Cu at 2.38 Å
O ×2 at 0.3991 0.6499 0.6194; neighbours 5 La at 2.33–2.79 Å
O ×2 at 0.2061 0.2474 0.8235; neighbours 5 La at 2.33–2.93 Å, 1 Cu at 2.39 Å
O ×2 at 0.1048 0.4448 0.1461; neighbours 2 Cu at 1.87 Å, 4 La at 2.58–2.68 Å
O ×2 at 0.4028 0.0466 0.8473; neighbours 2 Cu at 1.88 Å, 4 La at 2.58–2.66 Å
O ×2 at 0.2040 0.6447 0.0475; neighbours 2 Cu at 1.86–1.89 Å, 4 La at 2.59–2.69 Å
O ×2 at 0.6057 0.4460 0.6513; neighbours 1 Cu at 1.84 Å, 4 La at 2.51–2.58 Å
O ×2 at 0.3035 0.8456 0.9470; neighbours 2 Cu at 1.88 Å, 4 La at 2.58–2.67 Å
O ×2 at 0.5036 0.2458 0.7452; neighbours 2 Cu at 1.87 Å, 4 La at 2.58–2.68 Å
O ×2 at 0.7709 0.9414 0.6952; neighbours 5 La at 2.33–2.95 Å, 1 Cu at 2.39 Å
O ×2 at 0.3748 0.1425 0.1015; neighbours 5 La at 2.40–2.90 Å, 1 Cu at 2.42 Å
O ×2 at 0.9727 0.3411 0.4983; neighbours 5 La at 2.37–2.90 Å, 1 Cu at 2.42 Å
O ×2 at 0.5726 0.5392 0.8992; neighbours 5 La at 2.33–2.91 Å, 1 Cu at 2.40 Å
O ×2 at 0.1728 0.7405 0.2980; neighbours 5 La at 2.33–2.91 Å, 1 Cu at 2.41 Å
O ×2 at 0.2932 0.3497 0.4506; neighbours 1 Cu at 1.84 Å, 4 La at 2.51–2.56 Å
O ×2 at 0.1965 0.1559 0.5540; neighbours 2 Cu at 1.88 Å, 4 La at 2.58–2.69 Å
O ×2 at 0.3897 0.9418 0.5818; neighbours 5 La at 2.39–2.91 Å, 1 Cu at 2.42 Å
Volume 925.3 Å³ per formula unit, formation energy -2.915 eV/atom

Cu2LaO4
Space group C2/c (No. 15), 28 atoms in the conventional cell
Cell: a = 8.120 Å, b = 9.728 Å, c = 5.820 Å, β = 133.41 °
La ×4 at 0.0000 0.3758 0.2500; neighbours 8 O at 2.47–2.53 Å
Cu ×4 at 0.2500 0.7500 0.5000; neighbours 4 O at 1.84 Å
Cu ×4 at 0.5000 0.5000 0.5000; neighbours 4 O at 1.94 Å
O ×8 at 0.3487 0.3228 0.8201; neighbours 2 Cu at 1.84–1.95 Å, 2 La at 2.47–2.53 Å
O ×8 at 0.2248 0.5772 0.6053; neighbours 2 Cu at 1.85–1.94 Å, 2 La at 2.50–2.52 Å
Volume 83.5 Å³ per formula unit, formation energy -1.868 eV/atom

Cu2La2O5
Space group C2/c (No. 15), 108 atoms in the conventional cell
Cell: a = 13.805 Å, b = 3.735 Å, c = 27.407 Å, β = 102.84 °
La ×8 at 0.8635 0.7703 0.2318; neighbours 9 O at 2.40–2.70 Å
La ×8 at 0.1240 0.7417 0.4017; neighbours 9 O at 2.37–3.15 Å
La ×8 at 0.1528 0.2158 0.6349; neighbours 9 O at 2.38–2.83 Å
Cu ×8 at 0.9932 0.2657 0.3192; neighbours 6 O at 1.87–2.41 Å
Cu ×8 at 0.0126 0.2441 0.0391; neighbours 4 O at 1.91–2.01 Å
Cu ×8 at 0.8153 0.6294 0.4709; neighbours 4 O at 1.91–2.07 Å
O ×8 at 0.2985 0.1985 0.9144; neighbours 1 Cu at 1.95 Å, 3 La at 2.37–2.53 Å
O ×8 at 0.9881 0.7457 0.8900; neighbours 2 Cu at 1.95 Å, 4 La at 2.58–2.75 Å
O ×8 at 0.1720 0.2228 0.4613; neighbours 2 Cu at 1.91–1.97 Å, 2 La at 2.42–2.53 Å
O ×4 at 0.0000 0.2665 0.2500; neighbours 2 Cu at 1.92 Å, 4 La at 2.61–2.63 Å
O ×8 at 0.0074 0.7661 0.1810; neighbours 2 Cu at 1.87 Å, 4 La at 2.57–2.67 Å
O ×8 at 0.8289 0.2900 0.1622; neighbours 5 La at 2.38–2.86 Å, 1 Cu at 2.40 Å
O ×8 at 0.9588 0.7433 0.4648; neighbours 4 Cu at 1.91–2.07 Å, 2 La at 2.83–3.15 Å
O ×8 at 0.3144 0.2205 0.7918; neighbours 5 La at 2.40–2.72 Å, 1 Cu at 2.41 Å
Volume 114.8 Å³ per formula unit, formation energy -2.432 eV/atom

Cu3La8O16
Space group P-1 (No. 2), 27 atoms in the conventional cell
Cell: a = 7.086 Å, b = 7.428 Å, c = 8.291 Å, α = 63.46 °, β = 69.49 °, γ = 74.84 °
La ×2 at 0.2296 0.9135 0.3248; neighbours 9 O at 2.36–2.78 Å
La ×2 at 0.7748 0.6016 0.6749; neighbours 9 O at 2.38–2.77 Å
La ×2 at 0.2218 0.1554 0.8123; neighbours 9 O at 2.37–2.78 Å
La ×2 at 0.2226 0.6700 0.8133; neighbours 9 O at 2.38–2.78 Å
Cu ×1 at 0.5000 0.5000 0.5000; neighbours 6 O at 1.80–2.40 Å
Cu ×2 at 0.5005 0.2504 0.9990; neighbours 6 O at 1.82–2.39 Å
O ×2 at 0.5043 0.6234 0.2515; neighbours 2 Cu at 1.84–1.87 Å, 4 La at 2.63–2.65 Å
O ×2 at 0.8638 0.4528 0.4106; neighbours 5 La at 2.38–2.70 Å, 1 Cu at 2.40 Å
O ×2 at 0.5032 0.1281 0.2435; neighbours 1 Cu at 1.82 Å, 4 La at 2.55–2.57 Å
O ×2 at 0.5018 0.7420 0.5005; neighbours 1 Cu at 1.80 Å, 4 La at 2.55–2.58 Å
O ×2 at 0.8711 0.9537 0.4080; neighbours 5 La at 2.36–2.63 Å
O ×2 at 0.8619 0.2037 0.9112; neighbours 5 La at 2.37–2.78 Å, 1 Cu at 2.38 Å
O ×2 at 0.8618 0.7071 0.9047; neighbours 5 La at 2.38–2.78 Å, 1 Cu at 2.39 Å
O ×1 at 0.5000 0.5000 0.0000; neighbours 2 Cu at 1.86 Å, 4 La at 2.63 Å
O ×1 at 0.5000 0.0000 0.0000; neighbours 2 Cu at 1.86 Å, 4 La at 2.61–2.64 Å
Volume 362.8 Å³ per formula unit, formation energy -2.937 eV/atom

Cu2La2O5
Space group P-1 (No. 2), 27 atoms in the conventional cell
Cell: a = 3.734 Å, b = 7.150 Å, c = 13.811 Å, α = 75.81 °, β = 82.84 °, γ = 74.88 °
La ×2 at 0.3762 0.7731 0.4636; neighbours 9 O at 2.39–2.69 Å
La ×2 at 0.4562 0.2526 0.8033; neighbours 9 O at 2.37–3.16 Å
La ×2 at 0.2573 0.8043 0.7303; neighbours 9 O at 2.39–2.82 Å
Cu ×2 at 0.2324 0.4750 0.0782; neighbours 4 O at 1.91–2.01 Å
Cu ×2 at 0.0744 0.4858 0.3616; neighbours 6 O at 1.87–2.42 Å
Cu ×2 at 0.0294 0.1296 0.0582; neighbours 4 O at 1.91–2.07 Å
O ×2 at 0.8925 0.8420 0.3243; neighbours 5 La at 2.39–2.85 Å, 1 Cu at 2.40 Å
O ×2 at 0.2338 0.5835 0.9295; neighbours 4 Cu at 1.91–2.07 Å, 2 La at 2.82–3.16 Å
O ×2 at 0.9295 0.1571 0.9225; neighbours 2 Cu at 1.91–1.97 Å, 2 La at 2.42–2.53 Å
O ×2 at 0.1554 0.4757 0.2200; neighbours 2 Cu at 1.95 Å, 4 La at 2.58–2.74 Å
O ×2 at 0.5743 0.4848 0.3620; neighbours 2 Cu at 1.87 Å, 4 La at 2.57–2.67 Å
O ×2 at 0.7790 0.8720 0.5835; neighbours 5 La at 2.39–2.74 Å, 1 Cu at 2.42 Å
O ×1 at 0.0000 0.5000 0.5000; neighbours 2 Cu at 1.92 Å, 4 La at 2.61–2.63 Å
O ×2 at 0.3214 0.0966 0.1713; neighbours 1 Cu at 1.95 Å, 3 La at 2.37–2.53 Å
Volume 114.8 Å³ per formula unit, formation energy -2.431 eV/atom

Cu5La5O13
Space group P2/m (No. 10), 23 atoms in the conventional cell
Cell: a = 8.499 Å, b = 3.836 Å, c = 8.518 Å, β = 90.32 °
La ×2 at 0.1389 0.5000 0.2723; neighbours 10 O at 2.50–3.00 Å
La ×2 at 0.2730 0.5000 0.8613; neighbours 10 O at 2.52–2.93 Å
La ×1 at 0.5000 0.5000 0.5000; neighbours 12 O at 2.73–2.87 Å
Cu ×1 at 0.0000 0.0000 0.0000; neighbours 6 O at 1.92–2.11 Å
Cu ×2 at 0.1700 0.0000 0.5739; neighbours 5 O at 1.88–2.22 Å
Cu ×2 at 0.4228 0.0000 0.1669; neighbours 5 O at 1.88–2.22 Å
O ×1 at 0.0000 0.5000 0.0000; neighbours 2 Cu at 1.92 Å, 4 La at 2.60 Å
O ×2 at 0.0479 0.0000 0.7572; neighbours 2 Cu at 1.88–2.11 Å, 4 La at 2.50–2.85 Å
O ×2 at 0.1770 0.5000 0.5717; neighbours 2 Cu at 1.92 Å, 4 La at 2.57–3.00 Å
O ×2 at 0.2330 0.0000 0.0491; neighbours 2 Cu at 1.89–2.02 Å, 4 La at 2.52–2.82 Å
O ×2 at 0.2968 0.0000 0.3944; neighbours 2 Cu at 1.88–2.22 Å, 4 La at 2.56–2.73 Å
O ×2 at 0.3924 0.0000 0.7113; neighbours 2 Cu at 1.88–2.22 Å, 4 La at 2.52–2.79 Å
O ×2 at 0.4246 0.5000 0.1711; neighbours 2 Cu at 1.92 Å, 4 La at 2.58–2.93 Å
Volume 277.7 Å³ per formula unit, formation energy -2.391 eV/atom